# Crystal structures (computed, ±1.2 kcal/mol per atom)

### Cu2MnSiS4
Space group Pmn2_1 (No. 31), 16 atoms in the conventional cell
Cell: a = 7.514 Å, b = 6.403 Å, c = 6.164 Å
Mn ×2 at 0.0000 0.1555 0.3324; neighbours 4 S at 2.41–2.45 Å
Cu ×4 at 0.2524 0.6785 0.3208; neighbours 4 S at 2.30–2.33 Å
Si ×2 at 0.5000 0.1777 0.3303; neighbours 4 S at 2.13 Å
S ×2 at 0.5000 0.1918 0.9850; neighbours 1 Si at 2.13 Å, 2 Cu at 2.30 Å, 1 Mn at 2.41 Å
S ×4 at 0.7292 0.3364 0.4495; neighbours 1 Si at 2.13 Å, 2 Cu at 2.30–2.33 Å, 1 Mn at 2.45 Å
S ×2 at 0.0000 0.1383 0.9369; neighbours 1 Si at 2.13 Å, 2 Cu at 2.31 Å, 1 Mn at 2.44 Å
Volume 148.3 Å³ per formula unit, formation energy -144 kcal/mol

---

### Cu2MnTi3S8
Space group R-3m (No. 166), 42 atoms in the conventional cell
Cell: a = 7.015 Å, c = 17.602 Å
Ti ×9 at 0.5000 0.5000 0.0000; neighbours 6 S at 2.42–2.46 Å
Mn ×3 at 0.6667 0.3333 0.8333; neighbours 6 S at 2.49 Å
Cu ×6 at 0.3333 0.6667 0.7913; neighbours 4 S at 2.26–2.28 Å
S ×6 at 0.0000 0.0000 0.7457; neighbours 1 Cu at 2.28 Å, 3 Ti at 2.46 Å
S ×18 at 0.8267 0.1733 0.9216; neighbours 1 Cu at 2.26 Å, 2 Ti at 2.42 Å, 1 Mn at 2.49 Å
Volume 250.1 Å³ per formula unit, formation energy -379 kcal/mol

---

### Cu2MnZrS4
Space group P1 (No. 1), 8 atoms in the conventional cell
Cell: a = 5.146 Å, b = 5.169 Å, c = 6.481 Å, α = 112.91 °, β = 112.37 °, γ = 90.57 °
Zr ×1 at 0.5593 0.9411 0.9968; neighbours 6 S at 2.46–2.69 Å
Mn ×1 at 0.2594 0.1552 0.4800; neighbours 6 S at 2.57–2.61 Å
Cu ×1 at 0.9634 0.5610 0.1215; neighbours 3 S at 2.27–2.34 Å
Cu ×1 at 0.6157 0.5065 0.3708; neighbours 3 S at 2.28–2.31 Å
S ×1 at 0.7488 0.1258 0.4535; neighbours 1 Cu at 2.28 Å, 1 Zr at 2.49 Å, 2 Mn at 2.57–2.59 Å
S ×1 at 0.2831 0.6737 0.5220; neighbours 2 Cu at 2.30 Å, 2 Mn at 2.58–2.61 Å, 1 Zr at 2.59 Å
S ×1 at 0.4844 0.4064 0.9602; neighbours 2 Cu at 2.27–2.31 Å, 2 Zr at 2.53–2.69 Å, 1 Mn at 2.61 Å
S ×1 at 0.0391 0.9168 0.0017; neighbours 1 Cu at 2.34 Å, 2 Zr at 2.46–2.69 Å, 1 Mn at 2.60 Å
Volume 144.3 Å³ per formula unit, formation energy -178 kcal/mol

---

### MnCu2Sb
Space group Fm-3m (No. 225), 16 atoms in the conventional cell
Cell: a = 6.289 Å
Mn ×4 at 0.0000 0.5000 0.0000; neighbours 8 Cu at 2.72 Å, 6 Sb at 3.14 Å
Cu ×8 at 0.2500 0.7500 0.7500; neighbours 4 Mn at 2.72 Å, 4 Sb at 2.72 Å, 6 Cu at 3.14 Å
Sb ×4 at 0.0000 0.0000 0.0000; neighbours 8 Cu at 2.72 Å, 6 Mn at 3.14 Å
Volume 62.2 Å³ per formula unit, formation energy 8 kcal/mol

---

# Cu3GMn4O12 (Im-3), G = La, Ce, Pr, Tb, Dy and Tm (±0.7 kcal/mol per atom)

| compound | a (Å) | formation energy (kcal/mol) |
| --- | --- | --- |
| Cu3LaMn4O12 | 7.280 | -858 |
| Cu3CeMn4O12 | 7.267 | -873 |
| Cu3PrMn4O12 | 7.259 | -862 |
| Cu3TbMn4O12 | 7.226 | -865 |
| Cu3DyMn4O12 | 7.230 | -862 |
| Cu3TmMn4O12 | 7.217 | -859 |

---

# CuFe2N2 polymorphs (±3 kJ/mol)

a) P-3m1, 52.9 Å³ per formula unit, relative energy 7.3 kJ/mol; a = 2.994 Å, c = 6.819 Å
   Fe (0.333, 0.667, 0.658): 3 N at 1.79 Å
   Cu (0.000, 0.000, 0.000): 2 N at 1.87 Å
   N (0.000, 0.000, 0.275): 3 Fe at 1.79 Å, 1 Cu at 1.87 Å

b) I4/mmm, 65.6 Å³ per formula unit, relative energy 0.0 kJ/mol; a = 3.532 Å, c = 10.510 Å
   Fe (0.000, 0.500, 0.750): 4 N at 1.94 Å, 4 Fe at 2.50 Å
   Cu (0.500, 0.500, 0.500): 2 N at 1.84 Å
   N (0.500, 0.500, 0.675): 1 Cu at 1.84 Å, 4 Fe at 1.94 Å

---

# Cu2NO6 polymorphs (±6 kJ/mol)

A) P2_1/m, 104.2 Å³ per formula unit, energy above the lowest 0.0 kJ/mol; a = 5.449 Å, b = 5.686 Å, c = 6.772 Å, β = 96.5 °
   Cu (0.500, 0.000, 0.000): 4 O at 1.80–1.84 Å
   Cu (0.001, 0.750, 0.994): 4 O at 1.85 Å
   N (0.754, 0.750, 0.463): 3 O at 1.21–1.27 Å
   O (0.802, 0.002, 0.905): 3 Cu at 1.84–1.86 Å
   O (0.263, 0.250, 0.724): 1 N at 1.26 Å
   O (0.596, 0.250, 0.153): 2 Cu at 1.80 Å
   O (0.948, 0.750, 0.568): 1 N at 1.21 Å
   O (0.545, 0.750, 0.531): 1 N at 1.27 Å

B) P2_1/m, 108.1 Å³ per formula unit, energy above the lowest 11.5 kJ/mol; a = 5.480 Å, b = 5.674 Å, c = 7.356 Å, β = 109.1 °
   Cu (0.500, 0.500, 0.000): 4 O at 1.80–1.84 Å
   Cu (0.992, 0.750, 0.992): 4 O at 1.85 Å
   N (0.671, 0.750, 0.439): 3 O at 1.23–1.25 Å
   O (0.508, 0.750, 0.851): 2 Cu at 1.80 Å
   O (0.144, 0.499, 0.909): 3 Cu at 1.84 Å
   O (0.496, 0.750, 0.280): 1 N at 1.25 Å
   O (0.758, 0.563, 0.519): 1 N at 1.23 Å

---

# Bond lengths by coordination number

| bond | neighbours | average length, median (Å) | average length, middle 80% (Å) | crystals | example |
| --- | --- | --- | --- | --- | --- |
| Cu(III)–N | 3 | 1.88 | 1.86–1.89 | 4 | Ba3CuN3 |

---

# Crystal structures (±0.05 eV per atom)

Mg2CuN2
Space group C2/m (No. 12), 20 atoms in the conventional cell
Cell: a = 10.642 Å, b = 3.987 Å, c = 7.027 Å, β = 122.01 °
Mg ×4 at 0.3272 0.0000 0.4767; neighbours 4 N at 2.05–2.17 Å
Mg ×4 at 0.9568 0.0000 0.2683; neighbours 4 N at 2.09–2.26 Å
Cu ×4 at 0.1411 0.5000 0.1103; neighbours 3 N at 1.83–2.07 Å
N ×4 at 0.3227 0.5000 0.4027; neighbours 1 Cu at 1.94 Å, 5 Mg at 2.05–2.26 Å
N ×4 at 0.0180 0.5000 0.8051; neighbours 2 Cu at 1.83–2.07 Å, 3 Mg at 2.11 Å
Volume 63.2 Å³ per formula unit, formation energy -1.82 eV per formula unit

BaNdV4O12
Space group P1 (No. 1), 18 atoms in the conventional cell
Cell: a = 5.543 Å, b = 6.026 Å, c = 8.019 Å, α = 94.50 °, β = 91.41 °, γ = 110.04 °
Ba ×1 at 0.3970 0.4044 0.9635; neighbours 11 O at 2.59–3.53 Å
Nd ×1 at 0.0275 0.0518 0.4726; neighbours 8 O at 2.19–2.74 Å
V ×1 at 0.9302 0.5685 0.7004; neighbours 4 O at 1.68–1.75 Å
V ×1 at 0.0203 0.5196 0.2708; neighbours 5 O at 1.64–1.97 Å
V ×1 at 0.5232 0.9513 0.7251; neighbours 6 O at 1.64–2.34 Å
V ×1 at 0.5495 0.9728 0.1978; neighbours 4 O at 1.65–1.79 Å
O ×1 at 0.7024 0.7835 0.2116; neighbours 1 V at 1.65 Å, 1 Nd at 2.74 Å, 1 Ba at 2.92 Å
O ×1 at 0.7612 0.7171 0.7994; neighbours 2 V at 1.68–2.34 Å, 1 Ba at 2.70 Å
O ×1 at 0.2956 0.1074 0.6907; neighbours 1 V at 1.84 Å, 1 Nd at 2.19 Å, 1 Ba at 2.63 Å
O ×1 at 0.2386 0.3923 0.3003; neighbours 1 V at 1.66 Å, 1 Nd at 2.52 Å, 1 Ba at 2.86 Å
O ×1 at 0.2463 0.6647 0.7725; neighbours 2 V at 1.72–1.95 Å, 1 Ba at 2.59 Å
O ×1 at 0.2322 0.8562 0.2712; neighbours 2 V at 1.79–1.97 Å, 1 Nd at 2.45 Å
O ×1 at 0.8239 0.2677 0.7169; neighbours 2 V at 1.72–2.06 Å, 1 Nd at 2.74 Å, 2 Ba at 3.39–3.51 Å
O ×1 at 0.7388 0.2336 0.3177; neighbours 2 V at 1.75–1.96 Å, 1 Nd at 2.57 Å
O ×1 at 0.9365 0.6353 0.4911; neighbours 2 V at 1.75–1.97 Å, 1 Nd at 2.40 Å
O ×1 at 0.9517 0.4800 0.0687; neighbours 1 V at 1.64 Å, 2 Ba at 2.80–3.04 Å
O ×1 at 0.5901 0.8709 0.5364; neighbours 1 V at 1.64 Å, 1 Nd at 2.38 Å
O ×1 at 0.5350 0.0229 0.9933; neighbours 2 V at 1.70–2.16 Å, 2 Ba at 2.69–3.53 Å
Volume 250.5 Å³ per formula unit, formation energy -49.02 eV per formula unit

---

# CuMn3N polymorphs (±3 kJ/mol)

a) Pm-3m, 60.8 Å³ per formula unit, energy above the lowest 0.0 kJ/mol; a = 3.932 Å
   Mn (0.500, 0.000, 0.000): 2 N at 1.97 Å, 4 Cu at 2.78 Å, 8 Mn at 2.78 Å
   Cu (0.500, 0.500, 0.500): 12 Mn at 2.78 Å
   N (0.000, 0.000, 0.000): 6 Mn at 1.97 Å
b) I4mm, 59.3 Å³ per formula unit, energy above the lowest 47.8 kJ/mol; a = 3.866 Å, c = 7.940 Å
   Mn (0.500, 0.500, 0.056): 1 N at 1.98 Å, 8 Mn at 2.72–2.82 Å, 4 Cu at 2.74 Å
   Mn (0.500, 0.000, 0.798): 2 N at 1.93 Å, 8 Mn at 2.72–2.82 Å, 4 Cu at 2.74–2.80 Å
   Cu (0.000, 0.000, 0.042): 1 N at 2.10 Å, 12 Mn at 2.74–2.80 Å
   N (0.500, 0.500, 0.807): 5 Mn at 1.93–1.98 Å, 1 Cu at 2.10 Å

---

# Bond lengths by coordination number

Cu(II)–N: neighbours 2; average length, median 1.81 Å; average length, middle 80% 1.75–1.87 Å; crystals 7; example Ca5CuN4. Cu(II)–N: neighbours 3; average length, median 1.96 Å; average length, middle 80% 1.89–1.97 Å; crystals 6; example CsCuN. Cu(II)–N: neighbours 4; average length, median 2.05 Å; average length, middle 80% 2.02–2.11 Å; crystals 5; example Cu3AlN3.